Mixtures of solids and their lowest-energy products at 0 K (computed, machine-learned potential)

MoS2 + 2 Ba → Mo + 2 BaS
Formation energies (eV): MoS2 −2.880; Ba 0.000; Mo 0.000; BaS −4.907.
ΔE = 1×(0.000) + 2×(−4.907) − 1×(−2.880) − 2×(0.000) ≈ −6.93 ± 0.17 eV

NaCl + CoCl2: no products of lower energy found

PmBr3 + TbBr3: no products of lower energy found

CaSe + Cs: no products of lower energy found

* * *

NbBr5 + OsBr4: no products of lower energy found
EuCl3 + YbCl3: no products of lower energy found

* * *

AlBr3 + Gd -> Al + GdBr3
Formation energies (kJ/mol): AlBr3 -497.3; Gd 0.0; Al 0.0; GdBr3 -810.7.
ΔE = 1×(0.0) + 1×(-810.7) − 1×(-497.3) − 1×(0.0) ≈ -313 ± 10 kJ/mol

XeF4 + EuF3: no products of lower energy found

CeF3 + Ta: no products of lower energy found

3 TlF + In -> 3 Tl + InF3
Formation energies (kJ/mol): TlF -326; In 0; Tl 0; InF3 -1061.
ΔE = 3×(0) + 1×(-1061) − 3×(-326) − 1×(0) = -83 ± 13 kJ/mol

Cs2O + Eu -> 2 Cs + EuO
Formation energies (kJ/mol): Cs2O -339; Eu 0; Cs 0; EuO -596.
ΔE = 2×(0) + 1×(-596) − 1×(-339) − 1×(0) = -257 ± 8 kJ/mol

TbN + ScN: no products of lower energy found

P2O5 + 2 ZnO -> Zn2P2O7
Formation energies (kJ/mol): P2O5 -1522; ZnO -352; Zn2P2O7 -2504.
ΔE = 1×(-2504) − 1×(-1522) − 2×(-352) = -278 ± 18 kJ/mol

IrCl3 + MnCl2: no products of lower energy found

* * *

TmCl3 + Tc: no products of lower energy found
La2S3 + 2 Pm ⟶ La + LaS + 2 PmS   -44 ± 6 kcal/mol
MgBr2 + Dy ⟶ Mg + DyBr2   -13 ± 1.8 kcal/mol
XeF2 + AsF5 ⟶ XeAsF7   -12 ± 1.5 kcal/mol
K2Te + EuTe: no products of lower energy found
NaI + Ga: no products of lower energy found